## Mixtures of solids and their lowest-energy products at 0 K (calculated, machine-learned potential)

EuS + Er: no products of lower energy found
AcBr3 + TcBr4: no products of lower energy found
4 TaCl5 + 5 Ti -> 2 Ta + Ta2Cl5 + 5 TiCl3   -269 ± 13 kcal/mol
Tl2Te3 + 2 Lu -> 2 Tl + Lu2Te3   -162 ± 6 kcal/mol
8 DyBr3 + 8 Nd -> 5 Dy + 3 DyBr2 + 2 Nd4Br9   -140 ± 18 kcal/mol
GeTe + MnTe -> Ge + MnTe2   -1 ± 4 kcal/mol

EuS + Er2S3 → EuEr2S4   -32 ± 15 kJ/mol
BeBr2 + 2 K → Be + 2 KBr   -420 ± 10 kJ/mol
YI3 + Zr: no products of lower energy found
GeI4 + ErI3: no products of lower energy found
3 GeTe + 2 Pr → 3 Ge + Pr2Te3   -792 ± 30 kJ/mol
CdF2 + RhF3: no products of lower energy found
RuBr3 + Ce → Ru + CeBr3   -727 ± 10 kJ/mol
Sc2Te3 + 2 Nd → 2 NdTe + Sc2Te   -229 ± 30 kJ/mol